# Crystal structures (computed, from a machine-learned potential, ±3 kJ/mol per atom)

### MgFe4O4F4
Space group P1 (No. 1), 13 atoms in the conventional cell
Cell: a = 5.323 Å, b = 5.379 Å, c = 5.590 Å, α = 85.34 °, β = 80.19 °, γ = 88.76 °
Mg ×1 at 0.4643 0.0249 0.9336; neighbours 2 F at 1.91–1.92 Å, 3 O at 1.99–2.13 Å
Fe ×1 at 0.9234 0.1079 0.0277; neighbours 3 O at 1.93–2.19 Å, 2 F at 2.05–2.10 Å
Fe ×1 at 0.4083 0.4285 0.2570; neighbours 3 O at 1.89–1.95 Å, 2 F at 1.98–2.01 Å
Fe ×1 at 0.0683 0.9043 0.5070; neighbours 3 O at 1.86–1.97 Å, 2 F at 1.97–2.06 Å
Fe ×1 at 0.6101 0.5775 0.6919; neighbours 3 O at 2.00–2.07 Å, 2 F at 2.03–2.27 Å
O ×1 at 0.2058 0.1471 0.2352; neighbours 3 Fe at 1.90–2.07 Å, 1 Mg at 2.13 Å
O ×1 at 0.3111 0.6489 0.5029; neighbours 3 Fe at 1.86–2.07 Å
O ×1 at 0.7908 0.8758 0.7711; neighbours 3 Fe at 1.90–2.19 Å, 1 Mg at 2.00 Å
O ×1 at 0.6483 0.3328 0.9737; neighbours 3 Fe at 1.93–2.00 Å, 1 Mg at 1.99 Å
F ×1 at 0.8371 0.8169 0.2863; neighbours 2 Fe at 1.97–2.05 Å
F ×1 at 0.6751 0.3144 0.4480; neighbours 2 Fe at 1.98–2.03 Å
F ×1 at 0.2216 0.1238 0.7293; neighbours 1 Mg at 1.91 Å, 2 Fe at 2.06–2.10 Å
F ×1 at 0.3219 0.6972 0.0114; neighbours 1 Mg at 1.92 Å, 2 Fe at 2.01–2.27 Å
Volume 157.2 Å³ per formula unit, formation energy -2658 kJ/mol

### MgFe8O8F8
Space group Pm (No. 6), 25 atoms in the conventional cell
Cell: a = 9.569 Å, b = 2.984 Å, c = 9.670 Å, β = 90.34 °
Mg ×1 at 0.0135 0.0000 0.2418; neighbours 5 O at 1.93–2.12 Å, 1 F at 1.93 Å
Fe ×1 at 0.9708 0.5000 0.9793; neighbours 3 O at 1.87–1.95 Å, 3 F at 2.11–2.13 Å
Fe ×1 at 0.9835 0.5000 0.5233; neighbours 5 O at 1.90–2.01 Å
Fe ×1 at 0.7496 0.0000 0.2642; neighbours 3 O at 2.02–2.22 Å, 3 F at 2.05–2.08 Å
Fe ×1 at 0.7636 0.0000 0.7437; neighbours 3 O at 1.86–1.89 Å, 3 F at 2.07–2.11 Å
Fe ×1 at 0.4808 0.5000 0.5175; neighbours 3 O at 1.88–1.91 Å, 3 F at 2.05–2.12 Å
Fe ×1 at 0.5025 0.5000 0.9912; neighbours 6 F at 1.99–2.11 Å
Fe ×1 at 0.2853 0.0000 0.2744; neighbours 3 O at 1.81–1.95 Å, 2 F at 2.06 Å
Fe ×1 at 0.2417 0.0000 0.7250; neighbours 3 O at 1.87–1.92 Å, 3 F at 2.10–2.20 Å
O ×1 at 0.9032 0.0000 0.4086; neighbours 1 Mg at 1.93 Å, 3 Fe at 2.01 Å
O ×1 at 0.8850 0.0000 0.8989; neighbours 3 Fe at 1.87–1.89 Å
O ×1 at 0.8864 0.5000 0.1622; neighbours 3 Fe at 1.95–2.22 Å, 2 Mg at 2.07 Å
O ×1 at 0.8375 0.5000 0.6551; neighbours 3 Fe at 1.86–1.90 Å
O ×1 at 0.4073 0.0000 0.4175; neighbours 3 Fe at 1.81–1.91 Å
O ×1 at 0.3485 0.5000 0.6607; neighbours 3 Fe at 1.88–1.92 Å
O ×1 at 0.1575 0.5000 0.3044; neighbours 2 Fe at 1.95 Å, 2 Mg at 2.12 Å
O ×1 at 0.0963 0.0000 0.5946; neighbours 3 Fe at 1.87–1.96 Å
F ×1 at 0.6385 0.5000 0.3650; neighbours 3 Fe at 2.08–2.12 Å
F ×1 at 0.6418 0.5000 0.8394; neighbours 3 Fe at 1.99–2.11 Å
F ×1 at 0.6121 0.0000 0.1004; neighbours 3 Fe at 2.05–2.11 Å
F ×1 at 0.5956 0.0000 0.6086; neighbours 3 Fe at 2.05–2.07 Å
F ×1 at 0.3841 0.0000 0.9041; neighbours 3 Fe at 2.05–2.20 Å
F ×1 at 0.3761 0.5000 0.1591; neighbours 3 Fe at 2.03–2.06 Å
F ×1 at 0.1401 0.5000 0.8398; neighbours 3 Fe at 2.10 Å
F ×1 at 0.1056 0.0000 0.0643; neighbours 1 Mg at 1.93 Å, 2 Fe at 2.13 Å
Volume 276.2 Å³ per formula unit, formation energy -5120 kJ/mol

### MgFe6O10F2
Space group P1 (No. 1), 19 atoms in the conventional cell
Cell: a = 4.953 Å, b = 4.999 Å, c = 8.660 Å, α = 89.53 °, β = 89.40 °, γ = 79.88 °
Mg ×1 at 0.4651 0.0369 0.0100; neighbours 5 O at 1.92–2.16 Å, 1 F at 1.94 Å
Fe ×1 at 0.9808 0.9541 0.9961; neighbours 5 O at 1.75–2.09 Å, 1 F at 2.12 Å
Fe ×1 at 0.9855 0.9814 0.6690; neighbours 5 O at 1.94–2.08 Å, 1 F at 1.99 Å
Fe ×1 at 0.9727 0.9694 0.3362; neighbours 4 O at 1.88–2.01 Å, 2 F at 1.98–2.10 Å
Fe ×1 at 0.5576 0.5437 0.8272; neighbours 5 O at 1.87–2.08 Å
Fe ×1 at 0.5449 0.5331 0.1805; neighbours 5 O at 1.78–2.05 Å
Fe ×1 at 0.5605 0.5634 0.5069; neighbours 5 O at 1.89–2.02 Å
O ×1 at 0.7624 0.8347 0.8463; neighbours 3 Fe at 1.86–2.08 Å, 1 Mg at 2.16 Å
O ×1 at 0.8046 0.8157 0.5022; neighbours 3 Fe at 1.88–1.97 Å
O ×1 at 0.7819 0.8295 0.1576; neighbours 3 Fe at 1.87–2.05 Å, 1 Mg at 2.15 Å
O ×1 at 0.6921 0.3121 0.0124; neighbours 3 Fe at 1.90–2.09 Å, 1 Mg at 1.92 Å
O ×1 at 0.7213 0.3177 0.6694; neighbours 3 Fe at 1.87–1.94 Å
O ×1 at 0.7142 0.3227 0.3294; neighbours 3 Fe at 1.78–2.02 Å
O ×1 at 0.3160 0.6885 0.0165; neighbours 3 Fe at 1.90–2.08 Å, 1 Mg at 2.01 Å
O ×1 at 0.3040 0.6904 0.6724; neighbours 3 Fe at 1.90–1.95 Å
O ×1 at 0.3157 0.6904 0.3287; neighbours 3 Fe at 1.80–2.00 Å
O ×1 at 0.1567 0.1211 0.8593; neighbours 2 Fe at 1.75–2.04 Å, 1 Mg at 2.00 Å
F ×1 at 0.1826 0.1521 0.1639; neighbours 1 Mg at 1.94 Å, 2 Fe at 2.10–2.12 Å
F ×1 at 0.1676 0.1430 0.4946; neighbours 2 Fe at 1.98 Å
Volume 211.1 Å³ per formula unit, formation energy -3157 kJ/mol

### MgFe6O11F
Space group P1 (No. 1), 19 atoms in the conventional cell
Cell: a = 5.543 Å, b = 5.768 Å, c = 7.323 Å, α = 107.02 °, β = 98.22 °, γ = 112.60 °
Mg ×1 at 0.6729 0.4957 0.6752; neighbours 1 F at 1.93 Å, 5 O at 1.98–2.13 Å
Fe ×1 at 0.6610 0.5612 0.2069; neighbours 5 O at 1.92–1.99 Å
Fe ×1 at 0.3360 0.9782 0.3306; neighbours 6 O at 1.83–2.00 Å
Fe ×1 at 0.6598 0.9979 0.6669; neighbours 5 O at 1.71–1.98 Å, 1 F at 2.05 Å
Fe ×1 at 0.3032 0.5774 0.8889; neighbours 5 O at 1.86–2.01 Å
Fe ×1 at 0.0394 0.4210 0.4502; neighbours 5 O at 1.84–2.02 Å
Fe ×1 at 0.0124 0.0274 0.0199; neighbours 5 O at 1.88–2.00 Å, 1 F at 2.10 Å
O ×1 at 0.0431 0.6568 0.3100; neighbours 3 Fe at 1.88–1.94 Å
O ×1 at 0.3965 0.6444 0.6476; neighbours 3 Fe at 1.95–2.01 Å, 1 Mg at 2.04 Å
O ×1 at 0.2640 0.8630 0.0581; neighbours 3 Fe at 1.84–2.00 Å
O ×1 at 0.5915 0.8458 0.3824; neighbours 3 Fe at 1.89–1.97 Å
O ×1 at 0.7339 0.1303 0.9214; neighbours 2 Fe at 1.71–1.97 Å
O ×1 at 0.4037 0.1143 0.6013; neighbours 2 Fe at 1.83–1.85 Å, 1 Mg at 1.98 Å
O ×1 at 0.0936 0.1362 0.3012; neighbours 3 Fe at 1.84–1.91 Å
O ×1 at 0.9516 0.3455 0.6855; neighbours 3 Fe at 1.95–1.98 Å, 1 Mg at 2.04 Å
O ×1 at 0.6415 0.3327 0.3662; neighbours 3 Fe at 1.98–2.02 Å, 1 Mg at 2.13 Å
O ×1 at 0.2946 0.3509 0.0328; neighbours 3 Fe at 1.88–1.92 Å
O ×1 at 0.7010 0.6751 0.9769; neighbours 3 Fe at 1.99 Å, 1 Mg at 2.10 Å
F ×1 at 0.9384 0.8514 0.7095; neighbours 1 Mg at 1.93 Å, 2 Fe at 2.05–2.10 Å
Volume 197.9 Å³ per formula unit, formation energy -3020 kJ/mol

### MgFe6O6F6
Space group P1 (No. 1), 19 atoms in the conventional cell
Cell: a = 5.104 Å, b = 5.206 Å, c = 8.953 Å, α = 91.79 °, β = 101.09 °, γ = 100.76 °
Mg ×1 at 0.5381 0.0173 0.9921; neighbours 3 F at 1.97 Å, 3 O at 2.05–2.10 Å
Fe ×1 at 0.0293 0.7605 0.0803; neighbours 2 O at 1.96 Å, 4 F at 2.10–2.33 Å
Fe ×1 at 0.1142 0.9273 0.6469; neighbours 3 O at 1.80–1.89 Å, 1 F at 2.07 Å
Fe ×1 at 0.8206 0.0918 0.3647; neighbours 3 O at 1.81–1.88 Å, 1 F at 2.00 Å
Fe ×1 at 0.4380 0.4982 0.8209; neighbours 3 O at 1.86–1.92 Å, 3 F at 2.03–2.26 Å
Fe ×1 at 0.5095 0.5168 0.1723; neighbours 3 O at 1.96–2.13 Å, 3 F at 2.10–2.15 Å
Fe ×1 at 0.5058 0.5539 0.5006; neighbours 3 O at 1.91–1.97 Å, 3 F at 1.95–2.26 Å
O ×1 at 0.7597 0.8803 0.5262; neighbours 3 Fe at 1.88–1.91 Å
O ×1 at 0.7705 0.8909 0.1854; neighbours 3 Fe at 1.84–2.13 Å, 1 Mg at 2.10 Å
O ×1 at 0.6760 0.3848 0.3632; neighbours 3 Fe at 1.81–1.96 Å
O ×1 at 0.3055 0.6464 0.9840; neighbours 3 Fe at 1.92–2.01 Å, 1 Mg at 2.06 Å
O ×1 at 0.2761 0.6424 0.6396; neighbours 3 Fe at 1.83–1.97 Å
O ×1 at 0.2922 0.1416 0.8113; neighbours 2 Fe at 1.80–1.86 Å, 1 Mg at 2.05 Å
F ×1 at 0.7531 0.8320 0.8811; neighbours 1 Mg at 1.97 Å, 2 Fe at 2.11–2.14 Å
F ×1 at 0.7367 0.3860 0.0168; neighbours 1 Mg at 1.98 Å, 3 Fe at 2.15–2.26 Å
F ×1 at 0.6930 0.4232 0.6845; neighbours 2 Fe at 1.95–2.03 Å
F ×1 at 0.2614 0.6425 0.3105; neighbours 3 Fe at 2.03–2.33 Å
F ×1 at 0.2992 0.1244 0.1211; neighbours 1 Mg at 1.97 Å, 2 Fe at 2.10 Å
F ×1 at 0.2072 0.1675 0.4771; neighbours 3 Fe at 2.00–2.26 Å
Volume 228.8 Å³ per formula unit, formation energy -3898 kJ/mol

### MgFe6O10F2
Space group P1 (No. 1), 19 atoms in the conventional cell
Cell: a = 5.582 Å, b = 5.785 Å, c = 7.371 Å, α = 107.53 °, β = 97.69 °, γ = 112.99 °
Mg ×1 at 0.6656 0.5058 0.6615; neighbours 1 F at 1.92 Å, 5 O at 1.97–2.12 Å
Fe ×1 at 0.6795 0.4433 0.1316; neighbours 5 O at 1.90–2.01 Å
Fe ×1 at 0.3258 0.9836 0.3320; neighbours 5 O at 1.80–1.99 Å, 1 F at 2.05 Å
Fe ×1 at 0.6599 0.0187 0.6817; neighbours 4 O at 1.89–1.99 Å, 2 F at 2.02–2.05 Å
Fe ×1 at 0.3062 0.5785 0.8959; neighbours 5 O at 1.87–2.02 Å
Fe ×1 at 0.0446 0.4346 0.4624; neighbours 5 O at 1.83–2.02 Å
Fe ×1 at 0.0027 0.0318 0.0271; neighbours 5 O at 1.87–2.05 Å, 1 F at 2.10 Å
O ×1 at 0.0489 0.6553 0.3120; neighbours 3 Fe at 1.87–1.96 Å
O ×1 at 0.3946 0.6575 0.6579; neighbours 3 Fe at 1.93–2.02 Å, 1 Mg at 2.02 Å
O ×1 at 0.2553 0.8601 0.0616; neighbours 3 Fe at 1.83–2.05 Å
O ×1 at 0.7474 0.1673 0.9649; neighbours 3 Fe at 1.90–1.94 Å
O ×1 at 0.3991 0.1259 0.5973; neighbours 2 Fe at 1.80–1.89 Å, 1 Mg at 1.97 Å
O ×1 at 0.0905 0.1533 0.3041; neighbours 3 Fe at 1.83–1.95 Å
O ×1 at 0.9504 0.3647 0.6944; neighbours 3 Fe at 1.96–1.99 Å, 1 Mg at 2.07 Å
O ×1 at 0.6447 0.3210 0.3597; neighbours 3 Fe at 1.99–2.02 Å, 1 Mg at 2.12 Å
O ×1 at 0.3021 0.3369 0.0234; neighbours 3 Fe at 1.90–1.92 Å
O ×1 at 0.7009 0.6661 0.9693; neighbours 3 Fe at 1.99–2.01 Å, 1 Mg at 2.12 Å
F ×1 at 0.9322 0.8694 0.7179; neighbours 1 Mg at 1.92 Å, 2 Fe at 2.05–2.10 Å
F ×1 at 0.5996 0.8413 0.3863; neighbours 2 Fe at 2.02–2.05 Å
Volume 200.2 Å³ per formula unit, formation energy -3287 kJ/mol